## Crystal structures (computed, ±0.03 eV per atom)

### MgZn2Fe4O8
Space group P-1 (No. 2), 15 atoms in the conventional cell
Cell: a = 5.919 Å, b = 5.949 Å, c = 5.974 Å, α = 119.40 °, β = 118.84 °, γ = 91.11 °
Mg ×1 at 0.0000 0.5000 0.0000; neighbours 6 O at 2.06–2.12 Å
Zn ×1 at 0.5000 0.0000 0.0000; neighbours 6 O at 2.10–2.18 Å
Zn ×1 at 0.5000 0.5000 0.0000; neighbours 6 O at 2.09–2.13 Å
Fe ×1 at 0.0000 0.0000 0.0000; neighbours 6 O at 2.04–2.18 Å
Fe ×1 at 0.0000 0.5000 0.5000; neighbours 6 O at 2.08–2.23 Å
Fe ×1 at 0.5000 0.0000 0.5000; neighbours 6 O at 2.03–2.08 Å
Fe ×1 at 0.0000 0.0000 0.5000; neighbours 6 O at 2.00–2.02 Å
O ×2 at 0.7398 0.2460 0.9816; neighbours 1 Mg at 2.06 Å, 3 Fe at 2.07–2.23 Å, 2 Zn at 2.09 Å
O ×2 at 0.2265 0.2287 0.9660; neighbours 2 Fe at 2.00–2.04 Å, 1 Mg at 2.11 Å, 2 Zn at 2.13 Å
O ×2 at 0.2349 0.7580 0.4931; neighbours 3 Fe at 2.02–2.08 Å, 1 Mg at 2.12 Å, 1 Zn at 2.18 Å
O ×2 at 0.2540 0.2331 0.5056; neighbours 4 Fe at 2.00–2.21 Å, 1 Zn at 2.13 Å
Volume 151.2 Å³ per formula unit, formation energy -26.47 eV per formula unit

### MgZn2Fe4O8
Space group P1 (No. 1), 15 atoms in the conventional cell
Cell: a = 5.919 Å, b = 5.932 Å, c = 6.033 Å, α = 83.94 °, β = 60.62 °, γ = 60.70 °
Mg ×1 at 0.0226 0.8950 0.5935; neighbours 6 O at 1.99–2.29 Å
Zn ×1 at 0.9586 0.0460 0.0711; neighbours 4 O at 1.94–2.11 Å
Zn ×1 at 0.5497 0.8997 0.5997; neighbours 6 O at 2.02–2.32 Å
Fe ×1 at 0.6205 0.6808 0.1399; neighbours 4 O at 1.91–2.26 Å
Fe ×1 at 0.2766 0.3248 0.1612; neighbours 5 O at 1.95–2.01 Å
Fe ×1 at 0.2620 0.3968 0.6280; neighbours 6 O at 1.98–2.36 Å
Fe ×1 at 0.6885 0.4222 0.6520; neighbours 5 O at 1.95–2.07 Å
O ×1 at 0.3070 0.5722 0.3229; neighbours 3 Fe at 1.97–2.02 Å, 1 Mg at 1.99 Å
O ×1 at 0.8289 0.5659 0.3323; neighbours 3 Fe at 1.94–2.01 Å, 1 Zn at 2.03 Å
O ×1 at 0.7935 0.6520 0.7739; neighbours 3 Fe at 1.91–2.13 Å, 1 Zn at 2.11 Å, 1 Mg at 2.29 Å
O ×1 at 0.2831 0.0780 0.4025; neighbours 3 Fe at 1.95–2.36 Å, 1 Mg at 2.12 Å, 1 Zn at 2.23 Å
O ×1 at 0.2637 0.6982 0.7934; neighbours 2 Fe at 1.97–2.14 Å, 2 Zn at 2.11–2.32 Å, 1 Mg at 2.15 Å
O ×1 at 0.7483 0.1200 0.4459; neighbours 2 Zn at 1.94–2.03 Å, 1 Mg at 2.06 Å, 2 Fe at 2.07–2.20 Å
O ×1 at 0.7105 0.1871 0.9023; neighbours 2 Fe at 1.95–2.00 Å, 1 Zn at 1.99 Å, 1 Mg at 2.01 Å
O ×1 at 0.2281 0.1906 0.9106; neighbours 2 Zn at 1.97–2.02 Å, 2 Fe at 1.98 Å
Volume 158.4 Å³ per formula unit, formation energy -25.50 eV per formula unit

---

## Crystal structures (±0.05 eV/atom)

### MgZn2Fe4O8
Space group C2/m (No. 12), 30 atoms in the conventional cell
Cell: a = 14.987 Å, b = 2.915 Å, c = 10.223 Å, β = 127.77 °
Mg ×2 at 0.5000 0.0000 0.0000; neighbours 6 O at 2.08–2.15 Å
Zn ×4 at 0.7676 0.5000 0.2614; neighbours 5 O at 1.99–2.17 Å
Fe ×4 at 0.6340 0.0000 0.9170; neighbours 6 O at 1.92–2.24 Å
Fe ×4 at 0.6352 0.5000 0.3661; neighbours 5 O at 1.96–2.30 Å
O ×4 at 0.3860 0.5000 0.9566; neighbours 1 Zn at 1.99 Å, 2 Mg at 2.08 Å, 2 Fe at 2.09 Å
O ×4 at 0.4723 0.0000 0.7675; neighbours 3 Fe at 1.92–1.97 Å, 1 Mg at 2.15 Å
O ×4 at 0.1884 0.0000 0.8481; neighbours 3 Fe at 2.00–2.24 Å, 2 Zn at 2.17 Å
O ×4 at 0.7632 0.0000 0.3913; neighbours 3 Fe at 1.96–2.30 Å, 2 Zn at 2.00 Å
Volume 176.5 Å³ per formula unit, formation energy −1.700 eV/atom

### MgZn2Fe4O8
Space group Pm (No. 6), 15 atoms in the conventional cell
Cell: a = 5.090 Å, b = 3.016 Å, c = 11.114 Å, β = 99.16 °
Mg ×1 at 0.8225 0.5000 0.7907; neighbours 5 O at 1.96–2.15 Å
Zn ×1 at 0.7581 0.0000 0.2598; neighbours 4 O at 1.95–2.04 Å
Zn ×1 at 0.2575 0.5000 0.6915; neighbours 5 O at 1.95–2.13 Å
Fe ×1 at 0.6198 0.0000 0.9688; neighbours 5 O at 1.89–2.07 Å
Fe ×1 at 0.1864 0.5000 0.1156; neighbours 4 O at 1.90–2.07 Å
Fe ×1 at 0.7799 0.0000 0.5499; neighbours 6 O at 1.99–2.12 Å
Fe ×1 at 0.2917 0.5000 0.4152; neighbours 5 O at 1.93–2.45 Å
O ×1 at 0.5762 0.5000 0.6146; neighbours 1 Zn at 1.95 Å, 3 Fe at 2.03–2.45 Å, 1 Mg at 2.15 Å
O ×1 at 0.5412 0.0000 0.3900; neighbours 1 Zn at 1.95 Å, 3 Fe at 1.99–2.02 Å
O ×1 at 0.4629 0.0000 0.1123; neighbours 3 Fe at 1.89–2.07 Å, 1 Zn at 2.04 Å
O ×1 at 0.4747 0.5000 0.8587; neighbours 1 Zn at 2.01 Å, 2 Fe at 2.01 Å, 1 Mg at 2.03 Å
O ×1 at 0.0053 0.0000 0.7279; neighbours 2 Mg at 1.96 Å, 2 Zn at 2.06 Å, 1 Fe at 2.12 Å
O ×1 at 0.0065 0.5000 0.2566; neighbours 2 Fe at 1.94–2.10 Å, 2 Zn at 1.97 Å
O ×1 at 0.9013 0.5000 0.9823; neighbours 3 Fe at 1.90–2.07 Å, 1 Mg at 2.10 Å
O ×1 at 0.0162 0.5000 0.5162; neighbours 3 Fe at 1.93–2.00 Å, 1 Zn at 2.13 Å
Volume 168.5 Å³ per formula unit, formation energy −1.710 eV/atom

### MgZn2Fe2O6
Space group R3 (No. 146), 33 atoms in the conventional cell
Cell: a = 5.118 Å, c = 14.700 Å
Mg ×3 at 0.3333 0.6667 0.3690; neighbours 6 O at 1.99–2.35 Å
Zn ×3 at 0.0000 0.0000 0.5139; neighbours 6 O at 2.04–2.22 Å
Zn ×3 at 0.0000 0.0000 0.3442; neighbours 6 O at 2.05–2.09 Å
Fe ×3 at 0.3333 0.6667 0.6453; neighbours 6 O at 1.94–2.21 Å
Fe ×3 at 0.6667 0.3333 0.5005; neighbours 6 O at 1.96–2.13 Å
O ×9 at 0.3378 0.3233 0.5915; neighbours 2 Fe at 1.94–2.13 Å, 2 Zn at 2.04–2.09 Å, 1 Mg at 2.35 Å
O ×9 at 0.9623 0.3168 0.4192; neighbours 2 Fe at 1.96–2.21 Å, 1 Mg at 1.99 Å, 2 Zn at 2.05–2.22 Å
Volume 111.2 Å³ per formula unit, formation energy −1.876 eV/atom

### MgFe4P4S4
Space group P-1 (No. 2), 13 atoms in the conventional cell
Cell: a = 5.542 Å, b = 5.838 Å, c = 5.926 Å, α = 70.87 °, β = 89.09 °, γ = 88.68 °
Mg ×1 at 0.0000 0.5000 0.0000; neighbours 4 S at 2.27–2.54 Å, 2 P at 2.40 Å
Fe ×2 at 0.4948 0.2179 0.2900; neighbours 3 P at 2.23–2.25 Å, 3 S at 2.25–2.52 Å
Fe ×2 at 0.9943 0.2506 0.7523; neighbours 3 P at 2.14–2.32 Å, 3 S at 2.19–2.46 Å
P ×2 at 0.1484 0.3532 0.4004; neighbours 3 Fe at 2.14–2.32 Å, 1 Mg at 2.40 Å
P ×2 at 0.6393 0.1570 0.6564; neighbours 3 Fe at 2.19–2.25 Å, 1 S at 2.31 Å
S ×2 at 0.8600 0.1187 0.1728; neighbours 3 Fe at 2.19–2.46 Å, 1 Mg at 2.27 Å
S ×2 at 0.3850 0.3485 0.8545; neighbours 1 P at 2.31 Å, 3 Fe at 2.39–2.52 Å, 1 Mg at 2.54 Å
Volume 181.1 Å³ per formula unit, formation energy −0.377 eV/atom

### MgFe4P4S4
Space group P-1 (No. 2), 13 atoms in the conventional cell
Cell: a = 5.544 Å, b = 5.805 Å, c = 5.855 Å, α = 108.04 °, β = 90.47 °, γ = 90.33 °
Mg ×1 at 0.5000 0.5000 0.0000; neighbours 2 S at 2.27 Å, 2 P at 2.36 Å
Fe ×2 at 0.4933 0.2479 0.2461; neighbours 3 P at 2.13–2.37 Å, 3 S at 2.18–2.52 Å
Fe ×2 at 0.9931 0.7717 0.2801; neighbours 3 P at 2.24–2.42 Å, 3 S at 2.26–2.31 Å
P ×2 at 0.1048 0.3551 0.1450; neighbours 1 S at 2.25 Å, 3 Fe at 2.37–2.42 Å
P ×2 at 0.6455 0.6489 0.3987; neighbours 3 Fe at 2.13–2.37 Å, 1 Mg at 2.36 Å
S ×2 at 0.8650 0.1578 0.3329; neighbours 3 Fe at 2.22–2.31 Å, 1 P at 2.25 Å
S ×2 at 0.3597 0.8792 0.1800; neighbours 3 Fe at 2.18–2.52 Å, 1 Mg at 2.27 Å
Volume 179.2 Å³ per formula unit, formation energy −0.347 eV/atom

### RbMg6Fe
Space group Pmc2_1 (No. 26), 16 atoms in the conventional cell
Cell: a = 4.919 Å, b = 3.155 Å, c = 26.664 Å
Rb ×2 at 0.5000 0.2407 0.2200; neighbours 4 Rb at 3.15–4.92 Å, 9 Mg at 3.78–4.15 Å
Mg ×2 at 0.0000 0.2376 0.9989; neighbours 2 Fe at 2.86 Å, 10 Mg at 2.97–3.36 Å
Mg ×2 at 0.0000 0.7359 0.1099; neighbours 8 Mg at 3.04–3.36 Å, 4 Rb at 4.14 Å
Mg ×2 at 0.0000 0.7548 0.3221; neighbours 2 Fe at 2.80–2.82 Å, 4 Mg at 2.97–3.15 Å, 4 Rb at 3.98–4.01 Å
Mg ×2 at 0.5000 0.7675 0.3845; neighbours 6 Mg at 2.93–3.15 Å, 4 Fe at 2.99–3.00 Å
Mg ×2 at 0.5000 0.2666 0.4771; neighbours 10 Mg at 2.93–3.15 Å, 2 Fe at 3.05 Å
Mg ×2 at 0.5000 0.2355 0.0782; neighbours 10 Mg at 3.04–3.24 Å, 1 Rb at 3.78 Å
Fe ×2 at 0.0000 0.2623 0.4093; neighbours 10 Mg at 2.80–3.05 Å, 2 Fe at 3.15 Å
Volume 206.9 Å³ per formula unit, formation energy 0.232 eV/atom

### RbMg14Fe
Space group Amm2 (No. 38), 32 atoms in the conventional cell
Cell: a = 10.483 Å, b = 6.390 Å, c = 11.393 Å
Rb ×2 at 0.5000 0.0000 0.6925; neighbours 14 Mg at 3.22–4.24 Å, 2 Fe at 3.24 Å
Mg ×2 at 0.0000 0.5000 0.6660; neighbours 12 Mg at 3.16–3.37 Å
Mg ×2 at 0.0000 0.0000 0.6621; neighbours 12 Mg at 3.10–3.32 Å
Mg ×4 at 0.5000 0.7494 0.4379; neighbours 1 Fe at 2.85 Å, 8 Mg at 3.11–3.47 Å, 2 Rb at 3.22–3.31 Å
Mg ×4 at 0.0000 0.7583 0.4153; neighbours 12 Mg at 3.03–3.43 Å
Mg ×8 at 0.2451 0.7420 0.5779; neighbours 10 Mg at 3.09–3.38 Å, 1 Fe at 3.18 Å, 1 Rb at 3.40 Å
Mg ×4 at 0.2737 0.0000 0.3207; neighbours 1 Fe at 3.10 Å, 11 Mg at 3.16–3.43 Å, 2 Rb at 4.24 Å
Mg ×4 at 0.2270 0.5000 0.3362; neighbours 11 Mg at 3.03–3.47 Å, 1 Rb at 3.30 Å
Fe ×2 at 0.5000 0.5000 0.6457; neighbours 8 Mg at 2.85–3.18 Å, 2 Rb at 3.24 Å
Volume 381.6 Å³ per formula unit, formation energy 0.222 eV/atom

### RbMg6Fe
Space group P1 (No. 1), 8 atoms in the conventional cell
Cell: a = 3.116 Å, b = 7.363 Å, c = 9.374 Å, α = 103.32 °, β = 90.32 °, γ = 101.97 °
Rb ×1 at 0.6097 0.7018 0.4103; neighbours 2 Rb at 3.12 Å, 12 Mg at 3.60–4.41 Å
Mg ×1 at 0.2955 0.3871 0.0197; neighbours 2 Fe at 2.74 Å, 7 Mg at 3.04–3.32 Å, 1 Rb at 3.85 Å
Mg ×1 at 0.4110 0.6188 0.7700; neighbours 9 Mg at 3.05–3.18 Å, 2 Rb at 3.60–4.41 Å
Mg ×1 at 0.1914 0.1704 0.2950; neighbours 2 Fe at 2.72 Å, 6 Mg at 3.12–3.32 Å, 3 Rb at 3.75–4.28 Å
Mg ×1 at 0.0001 0.7790 0.0539; neighbours 2 Fe at 2.71 Å, 8 Mg at 3.05–3.22 Å, 2 Rb at 3.69–4.04 Å
Mg ×1 at 0.7311 0.2524 0.6061; neighbours 8 Mg at 3.12–3.24 Å, 2 Rb at 3.98–4.22 Å
Mg ×1 at 0.1117 0.0054 0.7956; neighbours 2 Fe at 2.78–2.80 Å, 8 Mg at 3.04–3.22 Å, 2 Rb at 3.91–4.27 Å
Fe ×1 at 0.6495 0.0852 0.0495; neighbours 8 Mg at 2.71–2.80 Å, 2 Fe at 3.12 Å
Volume 204.4 Å³ per formula unit, formation energy 0.218 eV/atom